## Relaxed crystal structures (calculated, from a machine-learned potential, ±5 kJ/mol per atom)

### KMg6AlO8
Space group Pm (No. 6), 16 atoms in the conventional cell
Cell: a = 4.408 Å, b = 8.403 Å, c = 4.438 Å, β = 91.19 °
K ×1 at 0.5317 0.5000 0.5362; neighbours 8 O at 2.20–3.36 Å
Mg ×1 at 0.9951 0.0000 0.9944; neighbours 6 O at 2.20–2.33 Å
Mg ×1 at 0.4979 0.0000 0.4986; neighbours 6 O at 1.89–2.25 Å
Mg ×2 at 0.5002 0.2508 0.0077; neighbours 6 O at 2.11–2.32 Å
Mg ×2 at 0.0050 0.2507 0.5003; neighbours 6 O at 2.11–2.30 Å
Al ×1 at 0.0531 0.5000 0.0546; neighbours 4 O at 1.74–1.92 Å
O ×2 at 0.9856 0.2767 0.9837; neighbours 1 Al at 1.92 Å, 5 Mg at 2.16–2.33 Å, 1 K at 3.36 Å
O ×2 at 0.4912 0.2253 0.4882; neighbours 5 Mg at 1.89–2.32 Å, 1 K at 2.32 Å
O ×1 at 0.4487 0.5000 0.0246; neighbours 1 Al at 1.75 Å, 2 Mg at 2.11 Å, 2 K at 2.21–2.29 Å
O ×1 at 0.4945 0.0000 0.9922; neighbours 6 Mg at 2.11–2.25 Å
O ×1 at 0.0210 0.5000 0.4456; neighbours 1 Al at 1.74 Å, 2 Mg at 2.11 Å, 2 K at 2.20–2.28 Å
O ×1 at 0.9940 0.0000 0.4939; neighbours 6 Mg at 2.11–2.22 Å
Volume 164.4 Å³ per formula unit, formation energy -4195 kJ/mol

### HfCu3
Space group Fm-3m (No. 225), 16 atoms in the conventional cell
Cell: a = 6.075 Å
Hf ×4 at 0.0000 0.5000 0.0000; neighbours 14 Cu at 2.63–3.04 Å, 12 Hf at 4.30 Å
Cu ×8 at 0.2500 0.7500 0.2500; neighbours 4 Hf at 2.63 Å, 10 Cu at 2.63–3.04 Å
Cu ×4 at 0.0000 0.0000 0.0000; neighbours 8 Cu at 2.63 Å, 6 Hf at 3.04 Å
Volume 56.0 Å³ per formula unit, formation energy -25 kJ/mol

### Na4MgTi3Si3S3O24
Space group P1 (No. 1), 114 atoms in the conventional cell
Cell: a = 8.675 Å, b = 8.692 Å, c = 21.777 Å, α = 89.39 °, β = 89.52 °, γ = 60.08 °
Na: neighbours 6 to 9 O at 2.21–3.02 Å
Mg: neighbours 6 O at 1.92–2.28 Å
Ti: neighbours 6 O at 1.74–2.27 Å
Si: neighbours 4 O at 1.55–1.69 Å
S: neighbours 4 O at 1.44–1.50 Å
O: neighbours 0 to 1 Si at 1.55–1.69 Å, 0 to 1 Mg at 1.92–2.28 Å, 0 to 3 Na at 2.21–3.02 Å, 0 to 1 S at 1.44–1.50 Å, 0 to 1 Ti at 1.74–2.27 Å
Volume 474.4 Å³ per formula unit, formation energy -9321 kJ/mol

### ZrS2O6
Space group P1 (No. 1), 36 atoms in the conventional cell
Cell: a = 5.332 Å, b = 6.632 Å, c = 15.031 Å, α = 97.53 °, β = 95.89 °, γ = 100.07 °
Zr ×1 at 0.9378 0.1163 0.2406; neighbours 8 O at 2.09–2.33 Å
Zr ×1 at 0.2536 0.6517 0.2160; neighbours 8 O at 2.05–2.39 Å
Zr ×1 at 0.2948 0.3036 0.8123; neighbours 7 O at 2.06–2.24 Å
Zr ×1 at 0.2523 0.7656 0.7056; neighbours 7 O at 2.04–2.24 Å
S ×1 at 0.8450 0.2062 0.8917; neighbours 3 O at 1.54 Å
S ×1 at 0.3390 0.8328 0.9112; neighbours 3 O at 1.44–1.63 Å
S ×1 at 0.3796 0.1482 0.1322; neighbours 3 O at 1.51–1.57 Å
S ×1 at 0.2264 0.2259 0.6075; neighbours 3 O at 1.43–1.65 Å
S ×1 at 0.7243 0.6972 0.0734; neighbours 3 O at 1.52–1.54 Å
S ×1 at 0.7440 0.6174 0.6278; neighbours 3 O at 1.54 Å
S ×1 at 0.0575 0.4216 0.4072; neighbours 3 O at 1.44–1.69 Å
S ×1 at 0.7472 0.7759 0.3435; neighbours 3 O at 1.49–1.60 Å
O ×1 at 0.9313 0.5984 0.1201; neighbours 1 S at 1.53 Å, 1 Zr at 2.07 Å
O ×1 at 0.1931 0.2957 0.1572; neighbours 1 S at 1.55 Å, 2 Zr at 2.24–2.36 Å
O ×1 at 0.0949 0.8142 0.9451; neighbours 1 S at 1.44 Å
O ×1 at 0.5954 0.9197 0.2939; neighbours 1 S at 1.57 Å, 2 Zr at 2.33–2.39 Å
O ×1 at 0.1099 0.3398 0.9302; neighbours 1 S at 1.54 Å, 1 Zr at 2.12 Å
O ×1 at 0.3096 0.5047 0.4563; neighbours 1 S at 1.44 Å
O ×1 at 0.9816 0.7266 0.5901; neighbours 1 S at 1.54 Å, 1 Zr at 2.10 Å
O ×1 at 0.9557 0.1908 0.5783; neighbours 1 S at 1.43 Å
O ×1 at 0.6274 0.2433 0.1920; neighbours 1 S at 1.51 Å, 1 Zr at 2.09 Å
O ×1 at 0.4814 0.6184 0.1154; neighbours 1 S at 1.54 Å, 1 Zr at 2.05 Å
O ×1 at 0.6563 0.3575 0.8851; neighbours 1 S at 1.55 Å, 1 Zr at 2.06 Å
O ×1 at 0.0256 0.1825 0.3821; neighbours 1 S at 1.56 Å, 1 Zr at 2.10 Å
O ×1 at 0.3287 0.6375 0.8323; neighbours 1 S at 1.63 Å, 2 Zr at 2.17–2.21 Å
O ×1 at 0.9922 0.8203 0.2905; neighbours 1 S at 1.60 Å, 2 Zr at 2.23 Å
O ×1 at 0.2749 0.0874 0.6883; neighbours 1 S at 1.64 Å, 2 Zr at 2.17 Å
O ×1 at 0.5709 0.7802 0.6401; neighbours 1 S at 1.54 Å, 1 Zr at 2.04 Å
O ×1 at 0.8963 0.1610 0.7924; neighbours 1 S at 1.55 Å, 1 Zr at 2.14 Å
O ×1 at 0.3277 0.9801 0.8326; neighbours 1 S at 1.63 Å, 2 Zr at 2.18–2.24 Å
O ×1 at 0.2513 0.9753 0.1839; neighbours 1 S at 1.57 Å, 2 Zr at 2.24–2.26 Å
O ×1 at 0.2853 0.4315 0.6868; neighbours 1 S at 1.65 Å, 2 Zr at 2.17–2.24 Å
O ×1 at 0.7812 0.9257 0.1130; neighbours 1 S at 1.52 Å, 1 Zr at 2.15 Å
O ×1 at 0.8723 0.6296 0.7263; neighbours 1 S at 1.55 Å, 1 Zr at 2.14 Å
O ×1 at 0.0744 0.4439 0.2973; neighbours 1 S at 1.69 Å, 2 Zr at 2.13–2.19 Å
O ×1 at 0.5810 0.5734 0.3015; neighbours 1 S at 1.49 Å, 1 Zr at 2.24 Å
Volume 128.6 Å³ per formula unit, formation energy -1723 kJ/mol

### Hg
Space group P6/mmm (No. 191), 3 atoms in the conventional cell
Cell: a = 5.287 Å, c = 2.929 Å
Hg ×2 at 0.3333 0.6667 0.5000; neighbours 5 Hg at 2.93–3.05 Å
Hg ×1 at 0.0000 0.0000 0.0000; neighbours 2 Hg at 2.93 Å
Volume 23.6 Å³ per formula unit, formation energy 2 kJ/mol

### MgCe2Cu2
Space group P4/mbm (No. 127), 10 atoms in the conventional cell
Cell: a = 7.887 Å, c = 3.784 Å
Ce ×4 at 0.3250 0.8250 0.5000; neighbours 6 Cu at 2.98–3.03 Å, 4 Mg at 3.47 Å, 7 Ce at 3.78–4.12 Å
Mg ×2 at 0.5000 0.5000 0.0000; neighbours 4 Cu at 3.15 Å, 8 Ce at 3.47 Å
Cu ×4 at 0.1190 0.6190 0.0000; neighbours 1 Cu at 2.65 Å, 6 Ce at 2.98–3.03 Å, 2 Mg at 3.15 Å
Volume 117.7 Å³ per formula unit, formation energy -84 kJ/mol

### S
Space group C2/m (No. 12), 4 atoms in the conventional cell
Cell: a = 7.427 Å, b = 3.035 Å, c = 3.837 Å, β = 97.90 °
S ×4 at 0.0855 0.5000 0.7093; neighbours 1 S at 1.91 Å
Volume 21.4 Å³ per formula unit, formation energy 29 kJ/mol

### LiAlVO4
Space group R3 (No. 146), 126 atoms in the conventional cell
Cell: a = 13.806 Å, c = 9.363 Å
Li ×9 at 0.6850 0.5418 0.4163; neighbours 4 O at 1.94–1.99 Å
Li ×9 at 0.9827 0.7935 0.5810; neighbours 4 O at 1.93–1.97 Å
Al ×9 at 0.7900 0.8053 0.7512; neighbours 4 O at 1.75–1.77 Å
Al ×9 at 0.9853 0.7867 0.2523; neighbours 4 O at 1.75–1.77 Å
V ×9 at 0.5450 0.8599 0.5833; neighbours 4 O at 1.77–1.80 Å
V ×9 at 0.7869 0.8042 0.4155; neighbours 4 O at 1.78–1.80 Å
O ×9 at 0.4220 0.8731 0.5676; neighbours 1 Al at 1.75 Å, 1 V at 1.80 Å, 1 Li at 1.97 Å
O ×9 at 0.8748 0.4670 0.4207; neighbours 1 Al at 1.77 Å, 1 V at 1.79 Å, 1 Li at 1.99 Å
O ×9 at 0.6638 0.6705 0.4198; neighbours 1 Al at 1.76 Å, 1 V at 1.78 Å, 1 Li at 1.94 Å
O ×9 at 0.6626 0.9982 0.5869; neighbours 1 Al at 1.76 Å, 1 V at 1.78 Å, 1 Li at 1.93 Å
O ×9 at 0.7833 0.8789 0.2618; neighbours 1 Al at 1.77 Å, 1 V at 1.79 Å, 1 Li at 1.96 Å
O ×9 at 0.7923 0.8671 0.5860; neighbours 1 Al at 1.76 Å, 1 V at 1.80 Å, 1 Li at 1.96 Å
O ×9 at 0.9102 0.7930 0.3994; neighbours 1 Al at 1.75 Å, 1 V at 1.79 Å, 1 Li at 1.97 Å
O ×9 at 0.9080 0.7873 0.7608; neighbours 1 Al at 1.77 Å, 1 V at 1.77 Å, 1 Li at 1.95 Å
Volume 85.9 Å³ per formula unit, formation energy -1860 kJ/mol